Relaxed crystal structures (computed, ±3 kJ/mol per atom)

Rb2NaSbI6
Space group Fm-3m (No. 225), 40 atoms in the conventional cell
Cell: a = 11.990 Å
Rb ×8 at 0.7500 0.7500 0.2500
Na ×4 at 0.0000 0.0000 0.0000
Sb ×4 at 0.0000 0.0000 0.5000
I ×24 at 0.7470 0.0000 0.0000
Volume 431.0 Å³ per formula unit, formation energy -1026 kJ/mol

Na3SbI6
Space group Fm-3m (No. 225), 40 atoms in the conventional cell
Cell: a = 11.956 Å
Na ×8 at 0.7500 0.2500 0.2500
Na ×4 at 0.0000 0.5000 0.0000
Sb ×4 at 0.0000 0.0000 0.0000
I ×24 at 0.7473 0.5000 0.0000
Volume 427.3 Å³ per formula unit, formation energy -777 kJ/mol

Na3ScI6
Space group Fm-3m (No. 225), 40 atoms in the conventional cell
Cell: a = 11.728 Å
Na ×8 at 0.7500 0.2500 0.7500
Na ×4 at 0.0000 0.0000 0.0000
Sc ×4 at 0.0000 0.5000 0.0000
I ×24 at 0.7423 0.0000 0.0000
Volume 403.3 Å³ per formula unit, formation energy -1237 kJ/mol

Na3TlI6
Space group Fm-3m (No. 225), 40 atoms in the conventional cell
Cell: a = 11.881 Å
Na ×8 at 0.7500 0.2500 0.2500
Na ×4 at 0.0000 0.5000 0.0000
Tl ×4 at 0.5000 0.0000 0.5000
I ×24 at 0.2452 0.0000 0.0000
Volume 419.3 Å³ per formula unit, formation energy -749 kJ/mol

Relaxed crystal structures (±0.03 eV/atom)

NbI2O
Space group C2 (No. 5), 16 atoms in the conventional cell
Cell: a = 15.177 Å, b = 3.929 Å, c = 7.465 Å, β = 105.62 °
Nb ×4 at 0.4996 0.5454 0.2090; neighbours 2 O at 1.80–2.13 Å, 4 I at 2.76–2.88 Å
I ×4 at 0.1556 0.9940 0.0868; neighbours 2 Nb at 2.76 Å
I ×4 at 0.1281 0.9890 0.5692; neighbours 2 Nb at 2.87 Å
O ×4 at 0.4994 0.0027 0.2113; neighbours 2 Nb at 1.80–2.13 Å
Volume 107.2 Å³ per formula unit, formation energy -1.422 eV/atom

---

NbI3O
Space group C2 (No. 5), 20 atoms in the conventional cell
Cell: a = 14.476 Å, b = 3.952 Å, c = 12.478 Å, β = 120.35 °
Nb ×4 at 0.6262 0.4362 0.6979; neighbours 2 O at 1.78–2.18 Å, 4 I at 2.66–2.90 Å
I ×4 at 0.8359 0.4985 0.7906; neighbours 1 Nb at 2.66 Å
I ×4 at 0.1039 0.0073 0.4546; neighbours 2 Nb at 2.90 Å
I ×4 at 0.8910 0.9995 0.1010; neighbours 1 Nb at 2.66 Å
O ×4 at 0.3803 0.9875 0.3110; neighbours 2 Nb at 1.78–2.18 Å
Volume 154.0 Å³ per formula unit, formation energy -1.154 eV/atom

---

Nb4Te9I4O
Space group C2/c (No. 15), 72 atoms in the conventional cell
Cell: a = 22.052 Å, b = 6.176 Å, c = 19.806 Å, β = 122.92 °
Nb ×8 at 0.9368 0.0651 0.1420; neighbours 1 O at 2.14 Å, 5 Te at 2.80–2.89 Å, 1 I at 2.82 Å
Nb ×8 at 0.9200 0.3086 0.2651; neighbours 1 O at 1.98 Å, 5 Te at 2.77–3.11 Å, 1 I at 2.80 Å
Te ×8 at 0.9447 0.0009 0.3791; neighbours 1 Te at 2.71 Å, 2 Nb at 2.77–2.89 Å
Te ×8 at 0.9741 0.6343 0.5648; neighbours 1 Te at 2.71 Å, 2 Nb at 2.80–2.90 Å
Te ×8 at 0.8267 0.6279 0.5939; neighbours 1 Te at 2.71 Å, 2 Nb at 2.81–2.88 Å
Te ×4 at 0.0000 0.2979 0.7500; neighbours 4 Nb at 2.88–3.11 Å
Te ×8 at 0.3184 0.5039 0.1629; neighbours 1 Te at 2.71 Å, 2 Nb at 2.78–2.88 Å
I ×8 at 0.8556 0.8171 0.0007; neighbours 1 Nb at 2.82 Å
I ×8 at 0.6754 0.9349 0.7175; neighbours 1 Nb at 2.80 Å
O ×4 at 0.0000 0.2496 0.2500; neighbours 4 Nb at 1.98–2.14 Å
Volume 566.0 Å³ per formula unit, formation energy -0.649 eV/atom

---

Nb3Te8I7O
Space group P2_1/c (No. 14), 76 atoms in the conventional cell
Cell: a = 8.885 Å, b = 15.716 Å, c = 19.615 Å, β = 105.47 °
Nb ×4 at 0.1829 0.6383 0.1210; neighbours 1 O at 1.95 Å, 2 I at 2.75–2.83 Å, 4 Te at 2.79–2.97 Å
Nb ×4 at 0.7333 0.2957 0.4522; neighbours 1 O at 2.12 Å, 2 I at 2.76–2.83 Å, 4 Te at 2.85–2.89 Å
Nb ×4 at 0.7969 0.3742 0.3231; neighbours 1 O at 1.94 Å, 2 I at 2.75–2.84 Å, 4 Te at 2.79–2.93 Å
Te ×4 at 0.9200 0.1259 0.2474; neighbours 2 Te at 2.77–2.79 Å, 1 Nb at 2.97 Å
Te ×4 at 0.5891 0.3002 0.1990; neighbours 1 Te at 2.81 Å, 1 Nb at 2.88 Å, 1 I at 3.27 Å
Te ×4 at 0.6037 0.3721 0.7393; neighbours 2 Te at 2.77–2.81 Å, 1 Nb at 2.89 Å
Te ×4 at 0.2159 0.6289 0.9839; neighbours 1 Te at 2.69 Å, 2 Nb at 2.79–2.89 Å
Te ×4 at 0.5035 0.1080 0.8513; neighbours 1 Te at 2.69 Å, 2 Nb at 2.82–2.87 Å
Te ×4 at 0.7508 0.4764 0.4320; neighbours 1 Te at 2.69 Å, 2 Nb at 2.79–2.88 Å
Te ×4 at 0.4750 0.6558 0.0898; neighbours 1 Te at 2.69 Å, 2 Nb at 2.83–2.85 Å
Te ×4 at 0.9083 0.2024 0.7093; neighbours 1 Te at 2.79 Å, 1 Nb at 2.93 Å, 1 I at 3.28 Å
I ×4 at 0.8698 0.6252 0.0534; neighbours 1 Nb at 2.75 Å
I ×4 at 0.7278 0.7678 0.7480; neighbours 1 Te at 3.28 Å
I ×4 at 0.7259 0.4943 0.2110; neighbours 1 Nb at 2.84 Å, 1 Te at 3.27 Å
I ×4 at 0.7838 0.9626 0.3470; neighbours 1 Nb at 2.83 Å
I ×4 at 0.4600 0.8388 0.9593; neighbours 1 Nb at 2.83 Å
I ×4 at 0.0146 0.1751 0.0512; neighbours 1 Nb at 2.76 Å
I ×4 at 0.8972 0.9244 0.1248; neighbours 1 Nb at 2.75 Å
O ×4 at 0.8192 0.2389 0.8648; neighbours 3 Nb at 1.94–2.12 Å
Volume 659.9 Å³ per formula unit, formation energy -0.565 eV/atom

---

NbSI
Space group Imm2 (No. 44), 24 atoms in the conventional cell
Cell: a = 7.418 Å, b = 7.699 Å, c = 10.468 Å
Nb ×4 at 0.5000 0.7092 0.8433; neighbours 3 S at 2.39–2.41 Å, 2 Nb at 2.90 Å, 3 I at 2.94–3.00 Å
Nb ×4 at 0.1856 0.0000 0.1547; neighbours 3 S at 2.42–2.45 Å, 3 Nb at 2.75–2.90 Å, 3 I at 2.98–3.00 Å
S ×4 at 0.0000 0.7421 0.1182; neighbours 3 Nb at 2.39–2.45 Å
S ×4 at 0.7652 0.0000 0.3836; neighbours 3 Nb at 2.41 Å
I ×4 at 0.5000 0.2414 0.1271; neighbours 3 Nb at 3.00 Å
I ×4 at 0.7534 0.0000 0.8732; neighbours 3 Nb at 2.94–2.98 Å
Volume 74.7 Å³ per formula unit, formation energy -1.004 eV/atom

---

Nb7S2I19
Space group P2_1/c (No. 14), 112 atoms in the conventional cell
Cell: a = 12.875 Å, b = 22.169 Å, c = 14.453 Å, β = 95.33 °
Nb ×4 at 0.1221 0.0910 0.2322; neighbours 1 S at 2.42 Å, 2 Nb at 2.77 Å, 5 I at 2.81–2.93 Å
Nb ×4 at 0.1581 0.4989 0.2185; neighbours 1 S at 2.42 Å, 2 Nb at 2.77 Å, 5 I at 2.80–2.92 Å
Nb ×4 at 0.2546 0.1112 0.6962; neighbours 1 S at 2.42 Å, 2 Nb at 2.77 Å, 5 I at 2.81–2.91 Å
Nb ×4 at 0.6271 0.9938 0.2838; neighbours 1 S at 2.41 Å, 2 Nb at 2.77 Å, 5 I at 2.81–2.93 Å
Nb ×4 at 0.3372 0.4136 0.7318; neighbours 1 S at 2.41 Å, 2 Nb at 2.77 Å, 5 I at 2.82–2.90 Å
Nb ×4 at 0.7584 0.2101 0.9197; neighbours 5 I at 2.62–2.70 Å
Nb ×4 at 0.2340 0.1956 0.2060; neighbours 1 S at 2.42 Å, 2 Nb at 2.77 Å, 5 I at 2.82–2.90 Å
S ×4 at 0.2765 0.0499 0.8351; neighbours 3 Nb at 2.41 Å
S ×4 at 0.7547 0.6368 0.1523; neighbours 3 Nb at 2.41 Å
I ×4 at 0.7761 0.7892 0.4351; neighbours 2 Nb at 2.90 Å
I ×4 at 0.7287 0.2869 0.2379; neighbours 1 Nb at 2.62 Å
I ×4 at 0.6876 0.3892 0.4930; neighbours 1 Nb at 2.64 Å
I ×4 at 0.9918 0.9346 0.6124; neighbours 2 Nb at 2.85–2.92 Å
I ×4 at 0.9489 0.4699 0.6245; neighbours 2 Nb at 2.85–2.93 Å
I ×4 at 0.2624 0.2950 0.3313; neighbours 2 Nb at 2.85 Å
I ×4 at 0.5229 0.5567 0.1103; neighbours 2 Nb at 2.85–2.93 Å
I ×4 at 0.7543 0.5251 0.9498; neighbours 3 Nb at 2.81–2.84 Å
I ×4 at 0.0152 0.2011 0.2028; neighbours 2 Nb at 2.81 Å
I ×4 at 0.4705 0.1165 0.6799; neighbours 2 Nb at 2.81 Å
I ×4 at 0.4509 0.1903 0.1924; neighbours 2 Nb at 2.82 Å
I ×4 at 0.2249 0.5216 0.7494; neighbours 2 Nb at 2.82 Å
I ×4 at 0.9641 0.6053 0.8136; neighbours 2 Nb at 2.81 Å
I ×4 at 0.0516 0.6587 0.5778; neighbours 1 Nb at 2.70 Å
I ×4 at 0.2117 0.1077 0.0637; neighbours 3 Nb at 2.81–2.83 Å
I ×4 at 0.5777 0.2338 0.4475; neighbours 1 Nb at 2.70 Å
I ×4 at 0.4812 0.4813 0.6293; neighbours 2 Nb at 2.84–2.90 Å
I ×4 at 0.1432 0.8059 0.5000; neighbours 1 Nb at 2.68 Å
I ×4 at 0.7259 0.3940 0.7698; neighbours 2 Nb at 2.80 Å
Volume 1026.8 Å³ per formula unit, formation energy -0.674 eV/atom